## Relaxed crystal structures (computed, ±0.05 eV/atom)

AgMgF3
Space group Pm (No. 6), 5 atoms in the conventional cell
Cell: a = 3.022 Å, b = 3.858 Å, c = 5.319 Å, β = 102.77 °
Mg ×1; neighbours 6 F at 1.93–2.01 Å
Ag ×1; neighbours 4 F at 2.39 Å
F ×1; neighbours 2 Mg at 1.93 Å
F ×1; neighbours 2 Mg at 2.00 Å, 2 Ag at 2.39 Å
F ×1; neighbours 2 Mg at 2.00 Å, 2 Ag at 2.39 Å
Volume 60.5 Å³ per formula unit, formation energy -2.729 eV/atom

ZnP
Space group Cmc2_1 (No. 36), 8 atoms in the conventional cell
Cell: a = 2.773 Å, b = 7.624 Å, c = 6.860 Å
Zn ×4; neighbours 4 P at 2.35–2.46 Å, 2 Zn at 2.77 Å
P ×4; neighbours 4 Zn at 2.35–2.46 Å
Volume 36.3 Å³ per formula unit, formation energy -0.079 eV/atom

Si
Space group P1 (No. 1), 100 atoms in the conventional cell
Cell: a = 12.357 Å, b = 12.687 Å, c = 13.097 Å, α = 103.26 °, β = 102.03 °, γ = 96.54 °
Si: neighbours 4 to 6 Si at 2.26–2.65 Å
Volume 19.3 Å³ per formula unit, formation energy 0.342 eV/atom

NiCl2O6
Space group P1 (No. 1), 9 atoms in the conventional cell
Cell: a = 5.339 Å, b = 5.483 Å, c = 5.943 Å, α = 76.00 °, β = 78.85 °, γ = 72.47 °
Ni ×1; neighbours 4 O at 1.80 Å, 2 Cl at 2.19 Å
Cl ×1; neighbours 1 Ni at 2.19 Å
Cl ×1; neighbours 1 Ni at 2.19 Å
O ×1; neighbours 1 Ni at 1.81 Å
O ×1; neighbours 1 Ni at 1.81 Å
O ×1; neighbours 1 Ni at 1.80 Å
O ×1; neighbours 1 Ni at 1.80 Å
O ×1; neighbours 1 O at 1.21 Å
O ×1; neighbours 1 O at 1.21 Å
Volume 159.6 Å³ per formula unit, formation energy 0.554 eV/atom

Co3As2O8
Space group I-4 (No. 82), 78 atoms in the conventional cell
Cell: a = 6.838 Å, c = 18.636 Å
Co ×8; neighbours 6 O at 2.02–2.19 Å
Co ×4; neighbours 6 O at 2.07–2.13 Å
Co ×2; neighbours 4 O at 2.12 Å
Co ×4; neighbours 6 O at 2.06–2.20 Å
As ×2; neighbours 4 O at 1.68 Å
As ×8; neighbours 4 O at 1.66–1.74 Å
As ×2; neighbours 4 O at 1.69 Å
O ×8; neighbours 1 As at 1.68 Å, 2 Co at 2.02–2.07 Å
O ×8; neighbours 1 As at 1.66 Å, 2 Co at 2.06–2.20 Å
O ×8; neighbours 1 As at 1.69 Å, 2 Co at 2.09–2.13 Å
O ×8; neighbours 1 As at 1.68 Å, 2 Co at 2.06–2.09 Å
O ×8; neighbours 1 As at 1.74 Å, 3 Co at 2.11–2.19 Å
O ×8; neighbours 1 As at 1.69 Å, 2 Co at 2.02–2.07 Å
Volume 145.2 Å³ per formula unit, formation energy -1.454 eV/atom
Same arrangement of atoms: Mn3V2O8

Ba6Sm2Al4O15
Space group P2/c (No. 13), 54 atoms in the conventional cell
Cell: a = 7.876 Å, b = 5.916 Å, c = 18.372 Å, β = 91.51 °
Ba ×4; neighbours 10 O at 2.50–3.27 Å
Ba ×4; neighbours 10 O at 2.72–3.50 Å
Ba ×2; neighbours 10 O at 2.66–3.60 Å
Ba ×2; neighbours 8 O at 2.72–2.92 Å
Sm ×4; neighbours 6 O at 2.26–2.42 Å
Al ×4; neighbours 4 O at 1.77 Å
Al ×4; neighbours 4 O at 1.73–1.78 Å
O ×2; neighbours 2 Al at 1.76 Å, 4 Ba at 2.86–3.05 Å
O ×4; neighbours 1 Al at 1.77 Å, 1 Sm at 2.27 Å, 4 Ba at 2.72–3.09 Å
O ×4; neighbours 1 Al at 1.78 Å, 1 Sm at 2.42 Å, 3 Ba at 2.66–3.06 Å
O ×4; neighbours 1 Al at 1.78 Å, 1 Sm at 2.26 Å, 4 Ba at 2.89–3.01 Å
O ×4; neighbours 1 Al at 1.73 Å, 4 Ba at 2.50–3.60 Å
O ×4; neighbours 1 Al at 1.78 Å, 1 Sm at 2.30 Å, 4 Ba at 2.77–2.95 Å
O ×4; neighbours 1 Al at 1.75 Å, 1 Sm at 2.32 Å, 4 Ba at 2.72–3.50 Å
O ×4; neighbours 1 Al at 1.77 Å, 1 Sm at 2.33 Å, 4 Ba at 2.91–3.27 Å
Volume 427.9 Å³ per formula unit, formation energy -3.409 eV/atom